# Relaxed crystal structures (calculated, ±5 kJ/mol per atom)

### Li3BiB2O6
Space group P-1 (No. 2), 24 atoms in the conventional cell
Cell: a = 4.879 Å, b = 7.265 Å, c = 8.186 Å, α = 66.95 °, β = 84.86 °, γ = 85.27 °
Li ×2 at 0.1978 0.0741 0.0712; neighbours 4 O at 1.90–2.07 Å
Li ×2 at 0.2901 0.9539 0.7292; neighbours 4 O at 1.90–2.03 Å
Li ×2 at 0.3054 0.2382 0.3562; neighbours 4 O at 1.93–2.00 Å
Bi ×2 at 0.2181 0.4456 0.6815; neighbours 4 O at 2.09–2.52 Å
B ×2 at 0.1871 0.8636 0.4380; neighbours 3 O at 1.34–1.43 Å
B ×2 at 0.3176 0.6897 0.0848; neighbours 3 O at 1.33–1.41 Å
O ×2 at 0.0715 0.1897 0.5742; neighbours 1 B at 1.37 Å, 2 Li at 1.95–1.98 Å, 1 Bi at 2.52 Å
O ×2 at 0.1959 0.5277 0.2258; neighbours 1 B at 1.41 Å, 1 Li at 2.00 Å, 1 Bi at 2.11 Å
O ×2 at 0.1772 0.8493 0.9781; neighbours 1 B at 1.33 Å, 3 Li at 1.90–2.07 Å
O ×2 at 0.3041 0.7597 0.6058; neighbours 1 B at 1.43 Å, 2 Li at 1.96–2.03 Å, 1 Bi at 2.18 Å
O ×2 at 0.3272 0.0015 0.3029; neighbours 1 B at 1.34 Å, 3 Li at 1.90–1.93 Å
O ×2 at 0.3925 0.3222 0.9286; neighbours 1 B at 1.41 Å, 1 Li at 1.99 Å, 1 Bi at 2.09 Å
Volume 132.8 Å³ per formula unit, formation energy -2623 kJ/mol

---

### TbCuGe
Space group P6_3mc (No. 186), 6 atoms in the conventional cell
Cell: a = 4.231 Å, c = 7.273 Å
Tb ×2 at 0.0000 0.0000 0.7523; neighbours 6 Cu at 2.94–3.16 Å, 6 Ge at 2.95–3.14 Å, 8 Tb at 3.64–4.23 Å
Cu ×2 at 0.6667 0.3333 0.5271; neighbours 3 Ge at 2.47 Å, 6 Tb at 2.94–3.16 Å
Ge ×2 at 0.3333 0.6667 0.4810; neighbours 3 Cu at 2.47 Å, 6 Tb at 2.95–3.14 Å
Volume 56.4 Å³ per formula unit, formation energy -226 kJ/mol

---

### CdV2P2O9
Space group Pnma (No. 62), 56 atoms in the conventional cell
Cell: a = 14.324 Å, b = 6.279 Å, c = 7.186 Å
V ×4 at 0.5000 0.5000 0.5000; neighbours 6 O at 1.96–2.05 Å
V ×4 at 0.3769 0.2500 0.1495; neighbours 6 O at 1.91–2.15 Å
Cd ×4 at 0.7212 0.7500 0.3769; neighbours 6 O at 2.28–2.43 Å
P ×4 at 0.9309 0.7500 0.3717; neighbours 4 O at 1.48–1.54 Å
P ×4 at 0.6919 0.2500 0.3880; neighbours 4 O at 1.54 Å
O ×8 at 0.3691 0.5477 0.6068; neighbours 1 P at 1.54 Å, 1 V at 2.05 Å, 1 Cd at 2.28 Å
O ×4 at 0.4789 0.7500 0.3206; neighbours 1 P at 1.54 Å, 2 V at 2.05 Å
O ×4 at 0.9487 0.2500 0.1265; neighbours 3 V at 1.91–1.96 Å
O ×4 at 0.7528 0.2500 0.2113; neighbours 1 P at 1.54 Å, 1 V at 2.04 Å, 1 Cd at 2.43 Å
O ×8 at 0.3634 0.9409 0.1222; neighbours 1 P at 1.54 Å, 1 V at 1.96 Å, 1 Cd at 2.36 Å
O ×4 at 0.9990 0.2500 0.4765; neighbours 1 P at 1.48 Å, 1 V at 1.97 Å
O ×4 at 0.7359 0.7500 0.0474; neighbours 1 P at 1.54 Å, 1 V at 2.15 Å, 1 Cd at 2.38 Å
Volume 161.6 Å³ per formula unit, formation energy -3332 kJ/mol

---

### LiAlSi2O6
Space group P2_1/c (No. 14), 40 atoms in the conventional cell
Cell: a = 9.037 Å, b = 8.400 Å, c = 5.140 Å, β = 102.77 °
Li ×4 at 0.7516 0.9862 0.5191; neighbours 5 O at 2.05–2.22 Å
Al ×4 at 0.7501 0.3451 0.5228; neighbours 6 O at 1.81–2.00 Å
Si ×4 at 0.5471 0.6573 0.2746; neighbours 4 O at 1.58–1.64 Å
Si ×4 at 0.0490 0.1580 0.8098; neighbours 4 O at 1.59–1.64 Å
O ×4 at 0.3615 0.6701 0.2011; neighbours 1 Si at 1.64 Å, 2 Al at 1.92–2.00 Å, 1 Li at 2.05 Å
O ×4 at 0.6170 0.4845 0.3275; neighbours 1 Si at 1.58 Å, 1 Al at 1.81 Å, 1 Li at 2.22 Å
O ×4 at 0.6094 0.7209 0.0195; neighbours 2 Si at 1.62 Å, 1 Li at 2.16 Å
O ×4 at 0.8629 0.1693 0.7448; neighbours 1 Si at 1.64 Å, 2 Al at 1.93–2.00 Å, 1 Li at 2.05 Å
O ×4 at 0.1223 0.9897 0.7739; neighbours 1 Si at 1.59 Å, 1 Al at 1.83 Å, 1 Li at 2.09 Å
O ×4 at 0.1085 0.2830 0.6151; neighbours 2 Si at 1.62 Å
Volume 95.1 Å³ per formula unit, formation energy -3078 kJ/mol